Crystal structure (computed, ±0.03 eV/atom)

### Ho2Mo4O15
Space group P2_1/c (No. 14), 42 atoms in the conventional cell
Cell: a = 6.756 Å, b = 9.571 Å, c = 10.509 Å, β = 105.54 °
Ho ×4 at 0.7128 0.9777 0.7763
Mo ×4 at 0.1192 0.0971 0.6562
Mo ×4 at 0.5817 0.2559 0.5113
O ×2 at 0.0000 0.0000 0.5000
O ×4 at 0.0569 0.0297 0.7952
O ×4 at 0.1090 0.2786 0.6462
O ×4 at 0.3791 0.0589 0.6816
O ×4 at 0.4799 0.1260 0.1041
O ×4 at 0.3793 0.3330 0.9006
O ×4 at 0.7220 0.1544 0.9185
O ×4 at 0.7482 0.3659 0.1175
Volume 327.3 Å³ per formula unit, formation energy -2.506 eV/atom

* * *

Crystal structure (±0.03 eV per atom)

Ho5Mo2O12
Space group C2/m (No. 12), 38 atoms in the conventional cell
Cell: a = 12.195 Å, b = 5.678 Å, c = 7.456 Å, β = 108.00 °
Ho ×4 at 0.3062 0.0000 0.6407; neighbours 7 O at 2.27–2.41 Å
Ho ×4 at 0.3146 0.0000 0.1759; neighbours 7 O at 2.25–2.45 Å
Ho ×2 at 0.5000 0.5000 0.5000; neighbours 6 O at 2.19–2.30 Å
Mo ×4 at 0.0000 0.7830 0.0000; neighbours 6 O at 1.92–2.11 Å, 1 Mo at 2.46 Å
O ×8 at 0.1645 0.7434 0.0831; neighbours 1 Mo at 1.92 Å, 3 Ho at 2.27–2.45 Å
O ×8 at 0.3452 0.7521 0.4252; neighbours 4 Ho at 2.27–2.30 Å
O ×4 at 0.4993 0.5000 0.2053; neighbours 2 Mo at 1.97 Å, 1 Ho at 2.19 Å
O ×4 at 0.0009 0.5000 0.1836; neighbours 2 Mo at 2.11 Å, 2 Ho at 2.25–2.31 Å
Volume 245.5 Å³ per formula unit, formation energy -63.69 eV per formula unit